# Crystal structures of RbMg14GaO16 (calculated, ±7 meV/atom)

a) Pmm2, 318.0 Å³ per formula unit, relative energy 23 meV/atom; a = 4.266 Å, b = 8.491 Å, c = 8.780 Å
   Rb: 10 O at 2.24–3.53 Å
   Mg: 5 to 6 O at 1.86–2.37 Å
   Ga: 6 O at 1.96–2.13 Å
   O: 3 to 6 Mg at 1.86–2.37 Å, 0 to 2 Rb at 2.24–3.53 Å, 0 to 2 Ga at 1.96–2.13 Å

b) Pm, 316.9 Å³ per formula unit, relative energy 0 meV/atom; a = 4.292 Å, b = 8.554 Å, c = 8.633 Å, β = 90.0 °
   Rb: 10 O at 2.23–3.52 Å
   Mg: 5 to 6 O at 1.88–2.26 Å
   Ga: 6 O at 1.80–2.19 Å
   O: 3 to 6 Mg at 1.88–2.26 Å, 0 to 2 Rb at 2.23–3.52 Å, 0 to 2 Ga at 1.80–2.19 Å

# Crystal structures of RbMg14LaO16 (±5 kcal/mol)

A) P4/mmm, 342.1 Å³ per formula unit, energy above the lowest 78.2 kcal/mol; a = 8.719 Å, c = 4.500 Å
   Rb: 6 O at 2.25–2.43 Å
   La: 6 O at 2.25–2.32 Å
   Mg: 6 O at 1.93–2.35 Å
   O: 4 to 6 Mg at 1.93–2.35 Å, 0 to 2 La at 2.25–2.32 Å, 0 to 2 Rb at 2.25–2.43 Å

B) Pm, 369.4 Å³ per formula unit, energy above the lowest 0.0 kcal/mol; a = 8.297 Å, b = 4.084 Å, c = 10.947 Å, β = 95.2 °
   Rb: 9 O at 2.64–3.56 Å
   La: 5 O at 2.23–2.75 Å
   Mg: 4 to 6 O at 1.86–2.34 Å
   O: 2 to 6 Mg at 1.86–2.34 Å, 0 to 2 La at 2.23–2.75 Å, 0 to 2 Rb at 2.64–3.56 Å

# Crystal structures of RbMg14Mn (±7 meV/atom)

a) P-6m2, 389.7 Å³ per formula unit, energy above the lowest 0 meV/atom; a = 6.528 Å, c = 10.559 Å
   Rb: 12 Mg at 3.26–3.43 Å
   Mg: 10 to 12 Mg at 3.08–3.40 Å, 0 to 2 Mn at 3.08–3.26 Å, 0 to 2 Rb at 3.26–3.43 Å
   Mn: 12 Mg at 3.08–3.26 Å

b) Amm2, 389.4 Å³ per formula unit, energy above the lowest 5 meV/atom; a = 10.562 Å, b = 6.497 Å, c = 11.350 Å
   Rb: 14 Mg at 3.23–4.38 Å, 2 Mn at 3.27 Å
   Mg: 8 to 12 Mg at 3.07–3.48 Å, 0 to 2 Mn at 3.03–3.52 Å, 0 to 2 Rb at 3.23–4.38 Å
   Mn: 10 Mg at 3.03–3.52 Å, 2 Rb at 3.27 Å